Relaxed crystal structures (computed, from a machine-learned potential, ±0.03 eV per atom)

Li5CuF8
Space group Cmmm (No. 65), 28 atoms in the conventional cell
Cell: a = 5.657 Å, b = 8.111 Å, c = 5.773 Å
Li ×8 at 0.2500 0.2500 0.7280; neighbours 6 F at 1.94–2.12 Å
Li ×2 at 0.5000 0.0000 0.5000; neighbours 6 F at 1.91–1.99 Å
Cu ×2 at 0.5000 0.0000 0.0000; neighbours 6 F at 1.86 Å
F ×4 at 0.5000 0.2351 0.5000; neighbours 5 Li at 1.91–1.94 Å
F ×4 at 0.5000 0.2305 0.0000; neighbours 1 Cu at 1.87 Å, 4 Li at 2.12 Å
F ×8 at 0.2748 0.0000 0.7642; neighbours 1 Cu at 1.86 Å, 3 Li at 1.99–2.04 Å
Volume 132.4 Å³ per formula unit, formation energy -37.70 eV per formula unit

---

Li2CuF5
Space group P2_1/c (No. 14), 32 atoms in the conventional cell
Cell: a = 7.885 Å, b = 6.842 Å, c = 6.555 Å, β = 93.30 °
Li ×4 at 0.6756 0.3827 0.5807; neighbours 6 F at 1.78–2.26 Å
Li ×4 at 0.9757 0.1299 0.8488; neighbours 4 F at 1.89–2.15 Å
Cu ×4 at 0.6442 0.8845 0.6282; neighbours 5 F at 1.73–2.29 Å
F ×4 at 0.5718 0.4405 0.8375; neighbours 2 Cu at 1.77–2.29 Å, 1 Li at 1.95 Å
F ×4 at 0.5798 0.8299 0.0008; neighbours 1 Cu at 1.75 Å, 2 Li at 2.09–2.16 Å
F ×4 at 0.7112 0.0984 0.7546; neighbours 1 Cu at 1.75 Å, 3 Li at 2.15–2.26 Å
F ×4 at 0.8517 0.8334 0.5763; neighbours 1 Cu at 1.73 Å, 1 Li at 1.99 Å
F ×4 at 0.9011 0.3938 0.6192; neighbours 3 Li at 1.78–1.91 Å
Volume 88.3 Å³ per formula unit, formation energy -18.06 eV per formula unit

---

Li2Cu5F12
Space group P2/m (No. 10), 19 atoms in the conventional cell
Cell: a = 4.789 Å, b = 8.584 Å, c = 5.130 Å, β = 90.77 °
Li ×1 at 0.0000 0.0000 0.5000; neighbours 6 F at 1.90–2.26 Å
Li ×1 at 0.5000 0.0000 0.5000; neighbours 6 F at 1.92–2.02 Å
Cu ×1 at 0.5000 0.5000 0.0000; neighbours 6 F at 1.92–2.28 Å
Cu ×2 at 0.0000 0.6731 0.5000; neighbours 6 F at 1.92–2.29 Å
Cu ×2 at 0.5000 0.1696 0.0000; neighbours 6 F at 1.90–2.26 Å
F ×4 at 0.2866 0.3336 0.1470; neighbours 3 Cu at 1.90–2.29 Å
F ×2 at 0.6932 0.0000 0.8310; neighbours 2 Li at 1.92–2.26 Å, 2 Cu at 1.94 Å
F ×4 at 0.7692 0.1612 0.3653; neighbours 2 Li at 1.90–2.02 Å, 2 Cu at 1.92–2.26 Å
F ×2 at 0.7907 0.5000 0.3552; neighbours 3 Cu at 1.93–2.28 Å
Volume 210.9 Å³ per formula unit, formation energy -40.15 eV per formula unit

---

Li5CuF6
Space group C2/m (No. 12), 24 atoms in the conventional cell
Cell: a = 5.038 Å, b = 8.689 Å, c = 5.015 Å, β = 110.12 °
Li ×4 at 0.5000 0.3325 0.0000; neighbours 6 F at 1.93–2.10 Å
Li ×4 at 0.5000 0.1677 0.5000; neighbours 6 F at 2.01–2.06 Å
Li ×2 at 0.5000 0.0000 0.0000; neighbours 6 F at 1.91–2.08 Å
Cu ×2 at 0.0000 0.0000 0.5000; neighbours 6 F at 2.15–2.21 Å
F ×8 at 0.7359 0.1781 0.2450; neighbours 5 Li at 1.93–2.10 Å, 1 Cu at 2.15 Å
F ×4 at 0.7338 0.0000 0.7704; neighbours 5 Li at 1.91–2.06 Å, 1 Cu at 2.21 Å
Volume 103.1 Å³ per formula unit, formation energy -33.86 eV per formula unit

---

Li3Cu4F15
Space group Pnma (No. 62), 88 atoms in the conventional cell
Cell: a = 17.250 Å, b = 3.729 Å, c = 16.490 Å
Li ×4 at 0.7565 0.7500 0.3264; neighbours 5 F at 1.87–2.10 Å
Li ×4 at 0.4097 0.2500 0.5597; neighbours 4 F at 1.85–2.04 Å
Li ×4 at 0.4437 0.7500 0.0699; neighbours 5 F at 1.83–2.23 Å
Cu ×4 at 0.7318 0.7500 0.6922; neighbours 6 F at 1.83–1.89 Å
Cu ×4 at 0.7856 0.7500 0.4874; neighbours 6 F at 1.83–1.92 Å
Cu ×4 at 0.4364 0.7500 0.8594; neighbours 6 F at 1.85–1.90 Å
Cu ×4 at 0.5261 0.7500 0.6503; neighbours 6 F at 1.81–1.94 Å
F ×4 at 0.6986 0.7500 0.4237; neighbours 1 Cu at 1.83 Å, 2 Li at 1.89 Å
F ×4 at 0.4800 0.7500 0.3490; neighbours 2 Cu at 1.87 Å
F ×4 at 0.2114 0.7500 0.5074; neighbours 2 Cu at 1.87 Å
F ×4 at 0.5568 0.7500 0.1351; neighbours 2 Cu at 1.87 Å, 1 Li at 2.23 Å
F ×4 at 0.2659 0.7500 0.3005; neighbours 2 Cu at 1.87 Å, 1 Li at 2.10 Å
F ×4 at 0.7405 0.7500 0.8026; neighbours 1 Cu at 1.83 Å, 2 Li at 1.91 Å
F ×4 at 0.3434 0.7500 0.1063; neighbours 2 Li at 1.83–1.87 Å, 1 Cu at 1.84 Å
F ×4 at 0.5269 0.7500 0.9204; neighbours 1 Cu at 1.86 Å, 2 Li at 1.94 Å
F ×4 at 0.3854 0.7500 0.9611; neighbours 2 Cu at 1.90–1.92 Å, 1 Li at 2.06 Å
F ×4 at 0.7255 0.7500 0.5808; neighbours 2 Cu at 1.84–1.86 Å
F ×4 at 0.6245 0.7500 0.7016; neighbours 2 Cu at 1.86–1.90 Å
F ×4 at 0.4867 0.7500 0.7602; neighbours 2 Cu at 1.85–1.94 Å
F ×4 at 0.3411 0.7500 0.8076; neighbours 2 Cu at 1.85–1.89 Å
F ×4 at 0.5680 0.7500 0.5498; neighbours 1 Cu at 1.81 Å, 1 Li at 1.85 Å
F ×4 at 0.4286 0.7500 0.6055; neighbours 1 Cu at 1.84 Å, 2 Li at 2.04 Å
Volume 265.2 Å³ per formula unit, formation energy -40.72 eV per formula unit

---

Li2Cu2F7
Space group Pna2_1 (No. 33), 44 atoms in the conventional cell
Cell: a = 12.145 Å, b = 5.887 Å, c = 6.605 Å
Li ×4 at 0.1522 0.3392 0.2622; neighbours 5 F at 1.94–2.18 Å
Li ×4 at 0.1704 0.3091 0.7524; neighbours 4 F at 1.83–1.90 Å
Cu ×4 at 0.0957 0.8302 0.5276; neighbours 6 F at 1.85–1.96 Å
Cu ×4 at 0.0998 0.8318 0.0006; neighbours 5 F at 1.84–2.29 Å
F ×4 at 0.0547 0.1354 0.4377; neighbours 2 Cu at 1.93–1.96 Å, 1 Li at 2.05 Å
F ×4 at 0.0561 0.2032 0.0611; neighbours 2 Cu at 1.87–2.29 Å, 1 Li at 1.94 Å
F ×4 at 0.1076 0.5862 0.7030; neighbours 1 Li at 1.83 Å, 1 Cu at 1.85 Å
F ×4 at 0.0879 0.6837 0.2651; neighbours 2 Cu at 1.94–1.96 Å, 1 Li at 2.17 Å
F ×4 at 0.1207 0.0036 0.7581; neighbours 2 Cu at 1.86–1.91 Å, 1 Li at 1.90 Å
F ×4 at 0.2466 0.8467 0.4904; neighbours 1 Cu at 1.85 Å, 2 Li at 1.88–2.18 Å
F ×4 at 0.2507 0.8174 0.0098; neighbours 1 Cu at 1.84 Å, 2 Li at 1.87–2.02 Å
Volume 118.1 Å³ per formula unit, formation energy -23.29 eV per formula unit

---

Li4Cu3F10
Space group P1 (No. 1), 17 atoms in the conventional cell
Cell: a = 4.917 Å, b = 5.485 Å, c = 7.625 Å, α = 71.33 °, β = 86.56 °, γ = 63.89 °
Li ×1 at 0.9960 0.1699 0.6527; neighbours 5 F at 1.86–2.19 Å
Li ×1 at 0.6117 0.8469 0.7763; neighbours 5 F at 1.87–2.26 Å
Li ×1 at 0.4155 0.2256 0.3669; neighbours 4 F at 1.83–2.02 Å
Li ×1 at 0.0426 0.0348 0.0929; neighbours 5 F at 1.85–2.19 Å
Cu ×1 at 0.3990 0.3272 0.9050; neighbours 6 F at 1.88–2.28 Å
Cu ×1 at 0.2022 0.7145 0.5001; neighbours 5 F at 1.89–2.27 Å
Cu ×1 at 0.7880 0.5398 0.1986; neighbours 6 F at 1.86–2.23 Å
F ×1 at 0.2177 0.1015 0.8676; neighbours 3 Li at 1.86–2.07 Å, 1 Cu at 1.91 Å
F ×1 at 0.5814 0.2935 0.6773; neighbours 2 Li at 1.86–2.26 Å, 2 Cu at 1.93–2.27 Å
F ×1 at 0.0157 0.7420 0.7210; neighbours 2 Li at 1.87–2.19 Å, 2 Cu at 1.89–2.28 Å
F ×1 at 0.3902 0.9263 0.5505; neighbours 3 Li at 1.83–2.09 Å, 1 Cu at 1.90 Å
F ×1 at 0.0342 0.4838 0.4552; neighbours 2 Cu at 1.91–2.23 Å, 2 Li at 1.96–2.02 Å
F ×1 at 0.8116 0.1688 0.3240; neighbours 2 Li at 1.86–2.19 Å, 1 Cu at 1.90 Å
F ×1 at 0.3725 0.7146 0.2673; neighbours 2 Cu at 1.92–1.96 Å, 1 Li at 1.93 Å
F ×1 at 0.2067 0.3218 0.1358; neighbours 2 Li at 1.89–2.17 Å, 2 Cu at 1.94–2.00 Å
F ×1 at 0.6341 0.4986 0.9494; neighbours 2 Cu at 1.88–2.20 Å, 1 Li at 1.90 Å
F ×1 at 0.7806 0.8903 0.0594; neighbours 1 Li at 1.85 Å, 2 Cu at 1.86–2.27 Å
Volume 174.1 Å³ per formula unit, formation energy -42.06 eV per formula unit

---

Li2Cu2F5
Space group P-1 (No. 2), 18 atoms in the conventional cell
Cell: a = 3.036 Å, b = 6.144 Å, c = 10.651 Å, α = 89.43 °, β = 87.50 °, γ = 77.98 °
Li ×2 at 0.2797 0.1415 0.3143; neighbours 4 F at 1.86–1.96 Å
Li ×2 at 0.2592 0.5733 0.8877; neighbours 6 F at 1.97–2.06 Å
Cu ×2 at 0.2238 0.0891 0.9018; neighbours 2 F at 1.84–1.86 Å
Cu ×2 at 0.1174 0.6321 0.3880; neighbours 5 F at 1.86–2.18 Å
F ×2 at 0.1949 0.8629 0.7898; neighbours 1 Cu at 1.86 Å, 3 Li at 1.86–2.03 Å
F ×2 at 0.3028 0.3173 0.0028; neighbours 1 Cu at 1.84 Å, 3 Li at 1.97–2.03 Å
F ×2 at 0.1837 0.5476 0.2201; neighbours 1 Cu at 1.86 Å, 2 Li at 2.01–2.06 Å
F ×2 at 0.0982 0.6417 0.5714; neighbours 2 Cu at 1.95 Å, 1 Li at 1.96 Å
F ×2 at 0.5402 0.1465 0.6235; neighbours 1 Li at 1.86 Å, 2 Cu at 1.88–2.18 Å
Volume 97.0 Å³ per formula unit, formation energy -20.59 eV per formula unit

Relaxed crystal structures (±0.7 kcal/mol per atom)

### Li2CuF5
Space group Cmcm (No. 63), 32 atoms in the conventional cell
Cell: a = 3.702 Å, b = 9.881 Å, c = 9.705 Å
Li ×8 at 0.0000 0.3766 0.5677
Cu ×4 at 0.0000 0.3084 0.2500
F ×8 at 0.0000 0.4394 0.1155
F ×4 at 0.0000 0.2127 0.7500
F ×8 at 0.0000 0.1803 0.1069
Volume 88.8 Å³ per formula unit, formation energy -425 kcal/mol

---

### LiCuF4
Space group I4/mcm (No. 140), 24 atoms in the conventional cell
Cell: a = 5.107 Å, c = 9.517 Å
Li ×4 at 0.0000 0.0000 0.2500
Cu ×4 at 0.5000 0.0000 0.0000
F ×16 at 0.6741 0.8259 0.1279
Volume 62.1 Å³ per formula unit, formation energy -276 kcal/mol